# Relaxed crystal structures (calculated, machine-learned potential, ±0.05 eV/atom)

Co3OF5
Space group P1 (No. 1), 18 atoms in the conventional cell
Cell: a = 5.573 Å, b = 5.574 Å, c = 7.237 Å, α = 73.45 °, β = 73.44 °, γ = 71.67 °
Co ×1; neighbours 1 O at 1.97 Å, 5 F at 2.00–2.08 Å
Co ×1; neighbours 6 F at 1.99–2.07 Å
Co ×1; neighbours 5 F at 2.00–2.05 Å, 1 O at 2.01 Å
Co ×1; neighbours 1 O at 1.97 Å, 5 F at 1.99–2.08 Å
Co ×1; neighbours 1 O at 1.74 Å, 5 F at 2.01–2.05 Å
Co ×1; neighbours 2 O at 1.75–1.99 Å, 4 F at 2.01–2.13 Å
O ×1; neighbours 3 Co at 1.74–2.01 Å
O ×1; neighbours 3 Co at 1.75–1.97 Å
F ×1; neighbours 3 Co at 2.00–2.07 Å
F ×1; neighbours 3 Co at 2.01–2.06 Å
F ×1; neighbours 3 Co at 2.00–2.05 Å
F ×1; neighbours 3 Co at 2.05–2.13 Å
F ×1; neighbours 3 Co at 1.99–2.04 Å
F ×1; neighbours 3 Co at 1.99–2.05 Å
F ×1; neighbours 3 Co at 2.01–2.04 Å
F ×1; neighbours 3 Co at 1.99–2.07 Å
F ×1; neighbours 3 Co at 2.00–2.07 Å
F ×1; neighbours 3 Co at 2.05–2.08 Å
Volume 99.9 Å³ per formula unit, formation energy -2.050 eV/atom

Pr12Os5C15
Space group P-62m (No. 189), 32 atoms in the conventional cell
Cell: a = 10.908 Å, c = 5.276 Å
Pr ×3; neighbours 4 C at 2.60–2.64 Å, 4 Os at 3.33 Å, 9 Pr at 3.63–4.04 Å
Pr ×6; neighbours 6 C at 2.48–2.95 Å, 3 Os at 3.14–3.32 Å, 9 Pr at 3.50–3.90 Å
Pr ×3; neighbours 8 C at 2.66–2.89 Å, 4 Os at 3.25–3.93 Å, 11 Pr at 3.86–4.04 Å
Os ×3; neighbours 3 C at 1.88–2.03 Å, 2 Os at 3.00 Å, 8 Pr at 3.14–3.93 Å
Os ×2; neighbours 3 C at 1.91 Å, 9 Pr at 3.25–3.32 Å
C ×3; neighbours 1 C at 1.33 Å, 1 Os at 1.88 Å, 4 Pr at 2.58–2.83 Å
C ×3; neighbours 2 Os at 2.03 Å, 4 Pr at 2.48–2.64 Å
C ×3; neighbours 1 C at 1.33 Å, 6 Pr at 2.64–2.95 Å
C ×6; neighbours 1 Os at 1.91 Å, 5 Pr at 2.60–2.89 Å
Volume 543.7 Å³ per formula unit, formation energy -0.338 eV/atom
Same arrangement of atoms: Pr12Re5C15, Tb12Os5C15, Nd12Re5C15, Tm12Os5C15

Cs2LiEuCl6
Space group Fm-3m (No. 225), 40 atoms in the conventional cell
Cell: a = 10.427 Å
Cs ×8; neighbours 12 Cl at 3.69 Å
Li ×4; neighbours 6 Cl at 2.56 Å
Eu ×4; neighbours 6 Cl at 2.66 Å
Cl ×24; neighbours 1 Li at 2.56 Å, 1 Eu at 2.66 Å, 4 Cs at 3.69 Å
Volume 283.4 Å³ per formula unit, formation energy -2.379 eV/atom
Same arrangement of atoms: Rb2TlHgCl6, Ba2NiWO6, Rb2NaTlI6, Cs2KInI6